Crystal structure (computed, machine-learned potential, ±1.2 kcal/mol per atom)

CeOsSi3
Space group I4mm (No. 107), 10 atoms in the conventional cell
Cell: a = 4.212 Å, c = 9.933 Å
Ce ×2 at 0.0000 0.0000 0.0008
Si ×2 at 0.5000 0.5000 0.0773
Si ×4 at 0.0000 0.5000 0.2352
Os ×2 at 0.0000 0.0000 0.3424
Volume 88.1 Å³ per formula unit, formation energy −76 kcal/mol
Same arrangement of atoms: EuNiGe3, SmRhSi3, LaOsSi3, LaCoSi3